# Relaxed crystal structures (calculated, from a machine-learned potential, ±0.05 eV per atom)

CoAl2O4
Space group R3m (No. 160), 168 atoms in the conventional cell
Cell: a = 5.708 Å, c = 56.012 Å
Al ×3 at 0.3333 0.6667 0.9786
Al ×9 at 0.3298 0.1649 0.9477
Al ×9 at 0.6662 0.8331 0.8644
Al ×3 at 0.0000 0.0000 0.9058
Al ×9 at 0.0002 0.5001 0.7811
Al ×3 at 0.3333 0.6667 0.8228
Al ×9 at 0.3294 0.1647 0.6984
Al ×3 at 0.6667 0.3333 0.7397
Co ×3 at 0.3333 0.6667 0.6674
Co ×3 at 0.6667 0.3333 0.8961
Co ×3 at 0.6667 0.3333 0.9902
Co ×3 at 0.3333 0.6667 0.9165
Co ×3 at 0.0000 0.0000 0.8124
Co ×3 at 0.3333 0.6667 0.7284
Co ×3 at 0.6667 0.3333 0.8332
Co ×3 at 0.0000 0.0000 0.7505
O ×9 at 0.5020 0.0039 0.9663
O ×3 at 0.6667 0.3333 0.9317
O ×9 at 0.8520 0.7041 0.8841
O ×9 at 0.7072 0.8536 0.9278
O ×3 at 0.0000 0.0000 0.9652
O ×3 at 0.0000 0.0000 0.8473
O ×9 at 0.1860 0.3721 0.8008
O ×9 at 0.0387 0.5193 0.8449
O ×3 at 0.3333 0.6667 0.7637
O ×3 at 0.3333 0.6667 0.8817
O ×9 at 0.5217 0.0435 0.7176
O ×9 at 0.3723 0.1862 0.7618
O ×3 at 0.6667 0.3333 0.6777
O ×3 at 0.6667 0.3333 0.7985
O ×9 at 0.6916 0.8458 0.6807
O ×3 at 0.0000 0.0000 0.7161
Volume 65.8 Å³ per formula unit, formation energy -20.19 eV per formula unit

AlSb
Space group Pa-3 (No. 205), 16 atoms in the conventional cell
Cell: a = 7.488 Å
Al ×8 at 0.3441 0.3441 0.3441
Sb ×8 at 0.1414 0.1414 0.1414
Volume 52.5 Å³ per formula unit, formation energy -0.33 eV per formula unit

LiMn2F6
Space group P1 (No. 1), 9 atoms in the conventional cell
Cell: a = 4.411 Å, b = 5.176 Å, c = 5.182 Å, α = 115.64 °, β = 92.33 °, γ = 90.77 °
Li ×1 at 0.9818 0.0448 0.0201
Mn ×1 at 0.5034 0.3183 0.6750
Mn ×1 at 0.5031 0.6652 0.3274
F ×1 at 0.2776 0.6394 0.6069
F ×1 at 0.7335 0.3656 0.3410
F ×1 at 0.2743 0.9675 0.3225
F ×1 at 0.7249 0.6752 0.0358
F ×1 at 0.7536 0.9885 0.6690
F ×1 at 0.2479 0.3356 0.0023
Volume 106.5 Å³ per formula unit, formation energy -25.81 eV per formula unit

Cd2Cu10Sb4S13
Space group I-42m (No. 121), 58 atoms in the conventional cell
Cell: a = 10.342 Å, c = 10.760 Å
Cd ×4 at 0.0000 0.0000 0.2657
Cu ×8 at 0.2663 0.0000 0.0000
Cu ×4 at 0.5000 0.0000 0.2500
Cu ×8 at 0.2801 0.5000 0.0000
Sb ×8 at 0.2292 0.2292 0.7444
S ×2 at 0.0000 0.0000 0.5000
S ×8 at 0.3697 0.3697 0.6205
S ×16 at 0.6395 0.8905 0.3813
Volume 575.5 Å³ per formula unit, formation energy -10.93 eV per formula unit